## Crystal structure (computed, ±0.05 eV per atom)

ZnSnP2
Space group P-4m2 (No. 115), 4 atoms in the conventional cell
Cell: a = 3.989 Å, c = 5.627 Å
Zn ×1; neighbours 4 P at 2.38 Å
Sn ×1; neighbours 4 P at 2.51 Å
P ×2; neighbours 2 Zn at 2.38 Å, 2 Sn at 2.51 Å
Volume 89.5 Å³ per formula unit, formation energy -1.04 eV per formula unit
Same arrangement of atoms: CdHgSe2, Ga2BiAs, CaCoSe2, AlInSb2